Relaxed crystal structures (computed, ±6 kJ/mol per atom)

### InBi3
Space group C222 (No. 21), 8 atoms in the conventional cell
Cell: a = 3.287 Å, b = 8.680 Å, c = 8.684 Å
In ×2 at 0.5000 0.5000 0.0000
Bi ×2 at 0.0000 0.5000 0.5000
Bi ×4 at 0.7500 0.2500 0.7623
Volume 123.9 Å³ per formula unit, formation energy 13 kJ/mol

### LaSiP3
Space group Pna2_1 (No. 33), 40 atoms in the conventional cell
Cell: a = 5.895 Å, b = 25.419 Å, c = 5.734 Å
La ×4 at 0.9742 0.5894 0.7485
La ×4 at 0.4707 0.5986 0.2477
Si ×4 at 0.0529 0.7062 0.3317
Si ×4 at 0.3813 0.7093 0.8282
P ×4 at 0.4786 0.6282 0.7449
P ×4 at 0.9670 0.6247 0.2458
P ×4 at 0.6842 0.5022 0.4503
P ×4 at 0.3143 0.4979 0.5512
P ×4 at 0.4123 0.7162 0.2190
P ×4 at 0.0180 0.7114 0.7217
Volume 107.4 Å³ per formula unit, formation energy -404 kJ/mol

### Nd2Co7
Space group R-3m (No. 166), 54 atoms in the conventional cell
Cell: a = 5.034 Å, c = 36.432 Å
Nd ×6 at 0.6667 0.3333 0.2817
Nd ×6 at 0.6667 0.3333 0.1847
Co ×3 at 0.3333 0.6667 0.1667
Co ×6 at 0.6667 0.3333 0.0546
Co ×6 at 0.3333 0.6667 0.2793
Co ×9 at 0.1667 0.3333 0.3333
Co ×18 at 0.6641 0.8320 0.2252
Volume 133.2 Å³ per formula unit, formation energy -73 kJ/mol

### Na14Zr4Si11Ge4SO48
Space group P1 (No. 1), 246 atoms in the conventional cell
Cell: a = 8.864 Å, b = 15.342 Å, c = 21.674 Å, α = 89.67 °, β = 89.45 °, γ = 89.97 °
Na: neighbours 6 to 8 O at 2.25–3.04 Å
Zr: neighbours 6 O at 1.97–2.31 Å
Si: neighbours 4 O at 1.60–1.65 Å
Ge: neighbours 5 to 6 O at 1.74–1.98 Å
S: neighbours 4 O at 1.44–1.48 Å
O: neighbours 0 to 1 S at 1.44–1.48 Å, 0 to 1 Zr at 1.97–2.31 Å, 0 to 3 Na at 2.25–3.04 Å, 0 to 1 Si at 1.60–1.65 Å, 0 to 1 Ge at 1.74–1.98 Å
Volume 982.4 Å³ per formula unit, formation energy -21770 kJ/mol

### K2U3O10F8
Space group Ama2 (No. 40), 92 atoms in the conventional cell
Cell: a = 12.869 Å, b = 14.047 Å, c = 8.416 Å
K ×4 at 0.2500 0.5017 0.4084
K ×4 at 0.2500 0.6120 0.8370
U ×8 at 0.5257 0.7958 0.9704
U ×4 at 0.5000 0.5000 0.0792
O ×8 at 0.4082 0.8547 0.0270
O ×8 at 0.6379 0.7354 0.9027
O ×8 at 0.3696 0.4591 0.0677
O ×4 at 0.5000 0.5000 0.7586
O ×4 at 0.2500 0.3968 0.7444
O ×4 at 0.2500 0.6628 0.1844
O ×4 at 0.2500 0.3123 0.2791
F ×8 at 0.4443 0.6407 0.9726
F ×8 at 0.4531 0.2679 0.2213
F ×8 at 0.6275 0.8972 0.0958
F ×8 at 0.5604 0.4214 0.2957
Volume 380.3 Å³ per formula unit, formation energy -5205 kJ/mol

### LiBrO3
Space group Pbca (No. 61), 40 atoms in the conventional cell
Cell: a = 7.204 Å, b = 8.225 Å, c = 9.072 Å
Li ×8 at 0.6853 0.9652 0.0314
Br ×8 at 0.0081 0.3008 0.7592
O ×8 at 0.9579 0.4790 0.8504
O ×8 at 0.1889 0.2359 0.9193
O ×8 at 0.8401 0.1497 0.0840
Volume 67.2 Å³ per formula unit, formation energy -217 kJ/mol

### PaTc2Si
Space group Fm-3m (No. 225), 16 atoms in the conventional cell
Cell: a = 6.424 Å
Pa ×4 at 0.0000 0.0000 0.0000
Si ×4 at 0.5000 0.5000 0.5000
Tc ×8 at 0.7500 0.7500 0.2500
Volume 66.3 Å³ per formula unit, formation energy -125 kJ/mol

### YbRh6P4
Space group P-6m2 (No. 187), 11 atoms in the conventional cell
Cell: a = 6.948 Å, c = 3.646 Å
Yb ×1 at 0.3333 0.6667 0.0000
P ×1 at 0.0000 0.0000 0.0000
P ×3 at 0.5218 0.0435 0.5000
Rh ×3 at 0.8000 0.6000 0.0000
Rh ×3 at 0.1358 0.2715 0.5000
Volume 152.4 Å³ per formula unit, formation energy -944 kJ/mol